# Reactions of solids, 0 K (computed, from a machine-learned potential)

4 Li3N + 3 HfF4 ⟶ 12 LiF + Hf3N4   -22.12 ± 1.1 eV
6 RbF + Al2O3 ⟶ 3 Rb2O + 2 AlF3   10.66 ± 0.3 eV
Be3N2 + 3 SrS ⟶ 3 BeS + Sr3N2   10.16 ± 0.4 eV
3 Na2O + 2 GaN ⟶ 2 Na3N + Ga2O3   5.85 ± 0.4 eV
3 BaTe + Sc2O3 ⟶ 3 BaO + Sc2Te3   8.19 ± 0.3 eV
2 AlCl3 + Nd2Te3 ⟶ Al2Te3 + 2 NdCl3   -0.99 ± 0.4 eV
Sr3N2 + 2 GdCl3 ⟶ 3 SrCl2 + 2 GdN   -9.01 ± 0.4 eV
2 CsCl + MgF2 ⟶ 2 CsF + MgCl2   2.71 ± 0.05 eV
BeI2 + MgF2 ⟶ BeF2 + MgI2   -0.68 ± 0.04 eV
3 SrO + Y2S3 ⟶ 3 SrS + Y2O3   -4.23 ± 0.3 eV

* * *

MgCl2 + ZnO → MgO + ZnCl2   -7 ± 1.9 kcal/mol
2 Sc2S3 + Hf3N4 → 4 ScN + 3 HfS2   32 ± 13 kcal/mol
SrBr2 + ZnTe → SrTe + ZnBr2   28 ± 3 kcal/mol
Na2Te + Rb2S → Na2S + Rb2Te   -9 ± 4 kcal/mol
3 SrF2 + Ga2Se3 → 3 SrSe + 2 GaF3   97 ± 10 kcal/mol
K2O + CdI2 → 2 KI + CdO   -86 ± 2 kcal/mol
BeI2 + BaO → BeO + BaI2   -110 ± 1.9 kcal/mol
2 Y2S3 + 3 ZrBr4 → 4 YBr3 + 3 ZrS2   -97 ± 13 kcal/mol
4 ScI3 + 3 ZrCl4 → 4 ScCl3 + 3 ZrI4   -79 ± 5 kcal/mol
2 GdCl3 + Lu2Se3 → Gd2Se3 + 2 LuCl3   25 ± 9 kcal/mol

* * *

3 Ag2O + 2 AlF3 → 6 AgF + Al2O3   225 ± 30 kJ/mol
ScI3 + YBr3 → ScBr3 + YI3   -7 ± 6 kJ/mol
Li3N + 3 KCl → 3 LiCl + K3N   434 ± 30 kJ/mol
LiCl + CsF → LiF + CsCl   -98 ± 3 kJ/mol
3 CdO + 2 YBr3 → 3 CdBr2 + Y2O3   -401 ± 20 kJ/mol
3 SrS + 2 NdI3 → 3 SrI2 + Nd2S3   -245 ± 30 kJ/mol
2 ScI3 + Nd2Se3 → Sc2Se3 + 2 NdI3   -72 ± 40 kJ/mol
3 BeSe + 2 ScN → Be3N2 + Sc2Se3   -117 ± 30 kJ/mol
2 BaBr2 + HfF4 → 2 BaF2 + HfBr4   300 ± 8 kJ/mol
3 BeF2 + La2O3 → 3 BeO + 2 LaF3   -384 ± 20 kJ/mol

* * *

2 RbCl + BeO ⟶ Rb2O + BeCl2   6.82 ± 0.1 eV
3 ZnI2 + Nd2Se3 ⟶ 3 ZnSe + 2 NdI3   -0.07 ± 0.4 eV